Crystal structures (calculated, ±1.2 kcal/mol per atom)

### Na3YSi3Ge3S3O24
Space group P1 (No. 1), 111 atoms in the conventional cell
Cell: a = 8.250 Å, b = 8.538 Å, c = 22.601 Å, α = 85.30 °, β = 89.26 °, γ = 62.31 °
Na: neighbours 5 to 8 O at 2.21–3.03 Å
Y: neighbours 6 to 7 O at 2.10–2.75 Å
Si: neighbours 4 O at 1.57–1.66 Å
Ge: neighbours 4 to 6 O at 1.69–2.11 Å
S: neighbours 4 O at 1.41–1.59 Å
O: neighbours 0 to 1 S at 1.41–1.59 Å, 0 to 1 Y at 2.10–2.75 Å, 0 to 1 Si at 1.57–1.66 Å, 0 to 3 Na at 2.21–3.03 Å, 0 to 1 Ge at 1.69–2.11 Å
Volume 468.1 Å³ per formula unit, formation energy -1943 kcal/mol

### LaAu2P3
Space group P2_1/m (No. 11), 24 atoms in the conventional cell
Cell: a = 9.706 Å, b = 4.044 Å, c = 12.681 Å, β = 91.61 °
La ×2 at 0.4325 0.7500 0.8510; neighbours 7 P at 2.87–3.90 Å, 7 Au at 3.34–3.67 Å, 5 La at 4.04–4.58 Å
La ×2 at 0.9645 0.2500 0.3527; neighbours 6 P at 2.90–3.12 Å, 5 Au at 3.37–3.47 Å, 5 La at 4.04–4.58 Å
P ×2 at 0.3313 0.7500 0.6215; neighbours 1 P at 2.11 Å, 2 Au at 2.50 Å, 2 La at 2.90–3.05 Å
P ×2 at 0.1688 0.2500 0.1768; neighbours 1 P at 2.16 Å, 2 Au at 2.51 Å, 2 La at 3.03–3.90 Å
P ×2 at 0.5487 0.7500 0.6273; neighbours 1 P at 2.11 Å, 3 Au at 2.36–2.71 Å, 1 La at 3.08 Å
P ×2 at 0.9636 0.2500 0.1072; neighbours 1 P at 2.16 Å, 2 Au at 2.39 Å, 2 La at 3.11–3.90 Å
P ×2 at 0.1605 0.7500 0.4232; neighbours 3 Au at 2.52–2.69 Å, 3 La at 2.90–3.12 Å
P ×2 at 0.3331 0.2500 0.9899; neighbours 3 Au at 2.47–2.53 Å, 3 La at 2.87–3.00 Å
Au ×2 at 0.2607 0.7500 0.0848; neighbours 4 P at 2.47–2.51 Å, 1 Au at 2.85 Å, 3 La at 3.44–3.67 Å
Au ×2 at 0.2538 0.2500 0.5197; neighbours 5 P at 2.50–2.71 Å, 3 La at 3.37–3.47 Å
Au ×2 at 0.3756 0.7500 0.2940; neighbours 3 P at 2.36–2.69 Å, 1 Au at 2.85 Å, 2 La at 3.34 Å
Au ×2 at 0.1490 0.2500 0.8443; neighbours 3 P at 2.39–2.53 Å, 4 La at 3.37–3.41 Å
Volume 124.4 Å³ per formula unit, formation energy -46 kcal/mol

### TbH18B3C2S
Space group P2_1/c (No. 14), 100 atoms in the conventional cell
Cell: a = 5.459 Å, b = 21.664 Å, c = 7.993 Å, β = 99.93 °
Tb ×4 at 0.1771 0.3385 0.6179; neighbours 11 H at 2.27–2.39 Å, 5 B at 2.47–2.78 Å, 1 S at 2.91 Å
B ×4 at 0.6601 0.1639 0.0614; neighbours 4 H at 1.22 Å, 2 Tb at 2.75–2.78 Å
B ×4 at 0.3012 0.0772 0.3230; neighbours 4 H at 1.19–1.24 Å, 1 Tb at 2.47 Å
B ×4 at 0.8294 0.7544 0.6230; neighbours 4 H at 1.22 Å, 2 Tb at 2.76–2.78 Å
H ×4 at 0.7776 0.1910 0.9671; neighbours 1 B at 1.22 Å, 1 Tb at 2.39 Å
H ×4 at 0.7888 0.1303 0.1631; neighbours 1 B at 1.22 Å, 1 Tb at 2.31 Å
H ×4 at 0.5676 0.2033 0.1406; neighbours 1 B at 1.22 Å, 1 Tb at 2.29 Å
H ×4 at 0.5025 0.1314 0.9754; neighbours 1 B at 1.23 Å, 1 Tb at 2.36 Å
H ×4 at 0.3620 0.0354 0.4186; neighbours 1 B at 1.19 Å
H ×4 at 0.4574 0.1186 0.3333; neighbours 1 B at 1.23 Å, 1 Tb at 2.29 Å
H ×4 at 0.2652 0.0604 0.1726; neighbours 1 B at 1.24 Å, 1 Tb at 2.27 Å
H ×4 at 0.1064 0.1024 0.3447; neighbours 1 B at 1.23 Å, 1 Tb at 2.31 Å
H ×4 at 0.6370 0.7740 0.6610; neighbours 1 B at 1.22 Å, 1 Tb at 2.34 Å
H ×4 at 0.8398 0.6991 0.6544; neighbours 1 B at 1.22 Å, 1 Tb at 2.31 Å
H ×4 at 0.8267 0.7653 0.4724; neighbours 1 B at 1.22 Å, 1 Tb at 2.36 Å
H ×4 at 0.0163 0.7781 0.7037; neighbours 1 B at 1.22 Å, 1 Tb at 2.32 Å
H ×4 at 0.3131 0.0013 0.9023; neighbours 1 C at 1.09 Å
H ×4 at 0.3595 0.0571 0.7462; neighbours 1 C at 1.09 Å
H ×4 at 0.1418 0.9957 0.6930; neighbours 1 C at 1.09 Å
H ×4 at 0.7095 0.1411 0.6860; neighbours 1 C at 1.09 Å
H ×4 at 0.7718 0.0745 0.5703; neighbours 1 C at 1.09 Å
H ×4 at 0.9973 0.1350 0.6115; neighbours 1 C at 1.09 Å
C ×4 at 0.2246 0.0275 0.7922; neighbours 3 H at 1.09 Å, 1 S at 1.80 Å
C ×4 at 0.8535 0.1095 0.6607; neighbours 3 H at 1.09 Å, 1 S at 1.80 Å
S ×4 at 0.9799 0.0722 0.8580; neighbours 2 C at 1.80 Å, 1 Tb at 2.91 Å
Volume 232.8 Å³ per formula unit, formation energy -151 kcal/mol

### Sr2OsH6
Space group Fm-3m (No. 225), 36 atoms in the conventional cell
Cell: a = 7.553 Å
Sr ×8 at 0.2500 0.2500 0.7500; neighbours 12 H at 2.68 Å
H ×24 at 0.0000 0.0000 0.7718; neighbours 1 Os at 1.72 Å, 4 Sr at 2.68 Å
Os ×4 at 0.5000 0.5000 0.0000; neighbours 6 H at 1.72 Å
Volume 107.7 Å³ per formula unit, formation energy -128 kcal/mol